## Crystal structures (calculated, ±0.7 kcal/mol per atom)

K2PdCl4
Space group P4/mmm (No. 123), 7 atoms in the conventional cell
Cell: a = 6.979 Å, c = 4.023 Å
K ×2; neighbours 8 Cl at 3.19 Å
Pd ×1; neighbours 4 Cl at 2.31 Å
Cl ×4; neighbours 1 Pd at 2.31 Å, 4 K at 3.19 Å
Volume 195.9 Å³ per formula unit, formation energy -260 kcal/mol

---

Sr2Ca6Co7CuO24
Space group P1 (No. 1), 40 atoms in the conventional cell
Cell: a = 7.468 Å, b = 7.483 Å, c = 7.537 Å, α = 89.97 °, β = 89.87 °, γ = 89.80 °
Sr ×1; neighbours 12 O at 2.43–3.13 Å
Sr ×1; neighbours 12 O at 2.41–3.10 Å
Ca ×1; neighbours 12 O at 2.30–3.07 Å
Ca ×1; neighbours 10 O at 2.33–2.89 Å
Ca ×1; neighbours 11 O at 2.32–3.15 Å
Ca ×1; neighbours 12 O at 2.31–3.10 Å
Ca ×1; neighbours 11 O at 2.34–3.13 Å
Ca ×1; neighbours 10 O at 2.32–2.97 Å
Co ×1; neighbours 6 O at 1.78–1.98 Å
Co ×1; neighbours 6 O at 1.82–1.95 Å
Co ×1; neighbours 6 O at 1.83–1.94 Å
Co ×1; neighbours 6 O at 1.82–1.95 Å
Co ×1; neighbours 6 O at 1.81–1.95 Å
Co ×1; neighbours 6 O at 1.87–1.94 Å
Co ×1; neighbours 6 O at 1.87–1.94 Å
Cu ×1; neighbours 6 O at 1.95–2.06 Å
O ×1; neighbours 1 Co at 1.83 Å, 1 Cu at 1.96 Å, 3 Ca at 2.37–3.00 Å, 1 Sr at 2.82 Å
O ×1; neighbours 2 Co at 1.81–1.98 Å, 3 Ca at 2.41–2.93 Å, 1 Sr at 2.46 Å
O ×1; neighbours 2 Co at 1.88–1.92 Å, 3 Ca at 2.33–2.99 Å, 1 Sr at 3.03 Å
O ×1; neighbours 2 Co at 1.88–1.92 Å, 3 Ca at 2.30–2.98 Å, 1 Sr at 2.56 Å
O ×1; neighbours 1 Co at 1.82 Å, 1 Cu at 1.96 Å, 3 Ca at 2.35–2.88 Å, 1 Sr at 2.58 Å
O ×1; neighbours 2 Co at 1.82–1.97 Å, 3 Ca at 2.38–2.97 Å, 1 Sr at 3.03 Å
O ×1; neighbours 2 Co at 1.88–1.92 Å, 3 Ca at 2.36–2.95 Å, 1 Sr at 2.41 Å
O ×1; neighbours 2 Co at 1.90–1.92 Å, 3 Ca at 2.32–3.10 Å, 1 Sr at 2.84 Å
O ×1; neighbours 1 Co at 1.83 Å, 1 Cu at 1.98 Å, 2 Sr at 2.47–2.64 Å, 2 Ca at 2.53–3.00 Å
O ×1; neighbours 2 Co at 1.84–1.98 Å, 2 Sr at 2.44–2.63 Å, 2 Ca at 2.61–3.03 Å
O ×1; neighbours 1 Co at 1.82 Å, 1 Cu at 1.95 Å, 4 Ca at 2.38–3.15 Å
O ×1; neighbours 2 Co at 1.83–1.96 Å, 3 Ca at 2.35–2.62 Å
O ×1; neighbours 2 Co at 1.88–1.94 Å, 2 Sr at 2.43–2.61 Å, 2 Ca at 2.57–3.00 Å
O ×1; neighbours 2 Co at 1.88–1.95 Å, 2 Sr at 2.41–2.63 Å, 2 Ca at 2.56–3.07 Å
O ×1; neighbours 2 Co at 1.87–1.92 Å, 3 Ca at 2.34–2.62 Å
O ×1; neighbours 2 Co at 1.87–1.93 Å, 3 Ca at 2.33–2.60 Å
O ×1; neighbours 1 Co at 1.78 Å, 1 Cu at 2.02 Å, 4 Ca at 2.39–3.13 Å
O ×1; neighbours 1 Co at 1.79 Å, 1 Cu at 2.06 Å, 2 Ca at 2.40–2.58 Å, 2 Sr at 2.66–3.03 Å
O ×1; neighbours 2 Co at 1.90–1.92 Å, 3 Ca at 2.33–2.65 Å
O ×1; neighbours 2 Co at 1.94 Å, 2 Ca at 2.34–2.60 Å, 2 Sr at 2.62–3.10 Å
O ×1; neighbours 2 Co at 1.90–1.93 Å, 3 Ca at 2.32–2.56 Å
O ×1; neighbours 2 Co at 1.94–1.95 Å, 2 Ca at 2.33–2.54 Å, 2 Sr at 2.65–3.13 Å
O ×1; neighbours 2 Co at 1.90–1.92 Å, 3 Ca at 2.31–2.63 Å
O ×1; neighbours 2 Co at 1.94 Å, 2 Ca at 2.32–2.59 Å, 2 Sr at 2.62–3.09 Å
Volume 421.2 Å³ per formula unit, formation energy -1698 kcal/mol